# Crystal structures (computed, from a machine-learned potential, ±0.04 eV/atom)

CaCuRu2P4O14
Space group P1 (No. 1), 22 atoms in the conventional cell
Cell: a = 4.908 Å, b = 6.533 Å, c = 8.682 Å, α = 91.50 °, β = 93.13 °, γ = 103.99 °
Ca ×1 at 0.0441 0.1306 0.3662; neighbours 8 O at 2.25–3.15 Å
Cu ×1 at 0.9539 0.8354 0.6299; neighbours 4 O at 2.00–2.25 Å
P ×1 at 0.4118 0.7574 0.8088; neighbours 4 O at 1.50–1.59 Å
P ×1 at 0.5917 0.2806 0.1689; neighbours 4 O at 1.49–1.59 Å
P ×1 at 0.9870 0.6639 0.2692; neighbours 4 O at 1.51–1.59 Å
P ×1 at 0.0177 0.3622 0.7234; neighbours 4 O at 1.50–1.60 Å
Ru ×1 at 0.5024 0.5107 0.4941; neighbours 6 O at 2.08–2.17 Å
Ru ×1 at 0.0015 0.0147 0.9874; neighbours 6 O at 1.99–2.16 Å
O ×1 at 0.1301 0.8533 0.1815; neighbours 1 P at 1.51 Å, 1 Ru at 2.16 Å, 1 Ca at 2.51 Å
O ×1 at 0.8710 0.1839 0.8183; neighbours 1 P at 1.50 Å, 1 Ru at 2.03 Å
O ×1 at 0.4942 0.7683 0.6420; neighbours 1 P at 1.52 Å, 1 Ru at 2.10 Å, 1 Cu at 2.20 Å
O ×1 at 0.5334 0.2546 0.3410; neighbours 1 P at 1.54 Å, 1 Ru at 2.15 Å, 2 Ca at 2.37–2.81 Å
O ×1 at 0.2388 0.5244 0.8374; neighbours 2 P at 1.59 Å
O ×1 at 0.7534 0.5200 0.1524; neighbours 2 P at 1.59 Å
O ×1 at 0.2052 0.9006 0.8228; neighbours 1 P at 1.54 Å, 1 Cu at 2.00 Å, 1 Ru at 2.01 Å
O ×1 at 0.7939 0.1417 0.1426; neighbours 1 P at 1.52 Å, 1 Ru at 2.01 Å, 1 Ca at 2.25 Å
O ×1 at 0.1665 0.5228 0.3298; neighbours 1 P at 1.51 Å, 1 Ru at 2.14 Å, 1 Ca at 2.52 Å
O ×1 at 0.8213 0.4843 0.6548; neighbours 1 P at 1.50 Å, 1 Ru at 2.08 Å, 1 Cu at 2.25 Å
O ×1 at 0.6467 0.7957 0.9321; neighbours 1 P at 1.50 Å, 1 Ru at 1.99 Å
O ×1 at 0.3419 0.2467 0.0575; neighbours 1 P at 1.49 Å, 1 Ru at 2.02 Å, 1 Ca at 3.15 Å
O ×1 at 0.1913 0.2859 0.6017; neighbours 1 P at 1.54 Å, 1 Ru at 2.12 Å, 1 Ca at 2.26 Å
O ×1 at 0.8300 0.7493 0.3977; neighbours 1 P at 1.56 Å, 1 Cu at 2.10 Å, 1 Ru at 2.17 Å, 1 Ca at 2.49 Å
Volume 269.5 Å³ per formula unit, formation energy -2.071 eV/atom

PuPO4
Space group P2_1/c (No. 14), 24 atoms in the conventional cell
Cell: a = 6.413 Å, b = 6.973 Å, c = 8.115 Å, β = 126.24 °
Pu ×4 at 0.3173 0.3414 0.2177; neighbours 9 O at 2.43–2.77 Å
P ×4 at 0.8081 0.3375 0.1955; neighbours 4 O at 1.53–1.55 Å
O ×4 at 0.3090 0.9943 0.2497; neighbours 1 P at 1.53 Å, 2 Pu at 2.44–2.49 Å
O ×4 at 0.8343 0.3960 0.0260; neighbours 1 P at 1.54 Å, 2 Pu at 2.44–2.54 Å
O ×4 at 0.0848 0.2867 0.3741; neighbours 1 P at 1.53 Å, 2 Pu at 2.43–2.49 Å
O ×4 at 0.6162 0.1676 0.1165; neighbours 1 P at 1.55 Å, 3 Pu at 2.55–2.77 Å
Volume 73.2 Å³ per formula unit, formation energy -3.227 eV/atom

Na2MgV4O10
Space group C2 (No. 5), 34 atoms in the conventional cell
Cell: a = 3.768 Å, b = 11.185 Å, c = 11.231 Å, β = 90.90 °
Na ×2 at 0.0000 0.1069 0.0000; neighbours 6 O at 2.28–2.58 Å
Na ×2 at 0.5000 0.4093 0.5000; neighbours 6 O at 2.34–2.55 Å
Mg ×2 at 0.0000 0.3536 0.0000; neighbours 6 O at 2.16–2.29 Å
V ×4 at 0.0072 0.2130 0.6495; neighbours 5 O at 1.61–2.11 Å
V ×4 at 0.5191 0.3022 0.8352; neighbours 5 O at 1.67–1.99 Å
O ×4 at 0.9955 0.0697 0.3620; neighbours 1 V at 1.61 Å, 1 Na at 2.37 Å
O ×2 at 0.0000 0.2849 0.5000; neighbours 2 V at 1.86 Å, 2 Na at 2.34 Å
O ×4 at 0.0190 0.2625 0.8307; neighbours 3 V at 1.94–2.11 Å, 1 Mg at 2.16 Å, 1 Na at 2.58 Å
O ×2 at 0.5000 0.2379 0.0000; neighbours 2 V at 1.99 Å, 2 Mg at 2.29 Å, 2 Na at 2.39 Å
O ×4 at 0.4915 0.2646 0.3248; neighbours 3 V at 1.84–1.99 Å, 1 Na at 2.55 Å
O ×4 at 0.5823 0.4418 0.8849; neighbours 1 V at 1.67 Å, 1 Mg at 2.25 Å, 1 Na at 2.28 Å
Volume 236.7 Å³ per formula unit, formation energy -2.343 eV/atom

---

# Crystal structure (±3 kJ/mol per atom)

Tl2Be3Ni2F12
Space group P2_13 (No. 198), 76 atoms in the conventional cell
Cell: a = 9.930 Å
Be ×12 at 0.0219 0.2083 0.3760; neighbours 4 F at 1.53–1.55 Å
Tl ×4 at 0.0451 0.0451 0.0451; neighbours 3 F at 2.84 Å
Tl ×4 at 0.8161 0.8161 0.8161; neighbours 6 F at 2.89–2.98 Å
Ni ×4 at 0.3350 0.3350 0.3350; neighbours 6 F at 1.99–2.00 Å
Ni ×4 at 0.6018 0.6018 0.6018; neighbours 6 F at 1.99 Å
F ×12 at 0.0086 0.0613 0.3283; neighbours 1 Be at 1.54 Å, 1 Ni at 1.99 Å, 1 Tl at 2.84 Å
F ×12 at 0.2676 0.4935 0.4398; neighbours 1 Be at 1.55 Å, 1 Ni at 2.00 Å
F ×12 at 0.0442 0.8007 0.2314; neighbours 1 Be at 1.55 Å, 1 Ni at 2.00 Å, 1 Tl at 2.98 Å
F ×12 at 0.1691 0.2457 0.4019; neighbours 1 Be at 1.53 Å, 1 Ni at 1.99 Å, 1 Tl at 2.89 Å
Volume 244.8 Å³ per formula unit, formation energy -5141 kJ/mol
Same arrangement of atoms: Tl2Mn2Mo3O12, Tl2Mg2Mo3O12, Tl2Mg2Be3F12, Tl2Be3Zn2F12